# Na13Zr7Si5P7O48 polymorphs (computed, ±50 kJ/mol)

a) P1, 1075.4 Å³ per formula unit, relative energy 0.0 kJ/mol
   Na: 4 to 7 O at 2.26–3.03 Å
   Zr: 6 O at 1.94–2.21 Å
   Si: 4 O at 1.57–1.66 Å
   P: 4 O at 1.50–1.57 Å
   O: 0 to 1 P at 1.50–1.57 Å, 0 to 1 Zr at 1.94–2.21 Å, 0 to 5 Na at 2.26–3.03 Å, 0 to 1 Si at 1.57–1.66 Å
b) P1, 1073.2 Å³ per formula unit, relative energy 13.3 kJ/mol
   Na: 4 to 8 O at 2.18–3.00 Å
   Zr: 6 O at 1.89–2.28 Å
   Si: 4 O at 1.56–1.65 Å
   P: 4 O at 1.49–1.57 Å
   O: 0 to 1 P at 1.49–1.57 Å, 0 to 1 Zr at 1.89–2.28 Å, 0 to 4 Na at 2.18–3.00 Å, 0 to 1 Si at 1.56–1.65 Å
c) P1, 1098.8 Å³ per formula unit, relative energy 2633.4 kJ/mol
   Na: 4 to 8 O at 2.13–3.04 Å
   Zr: 6 O at 1.81–2.98 Å
   Si: 4 to 5 O at 1.57–1.81 Å
   P: 3 to 4 O at 1.48–1.66 Å
   O: 0 to 2 P at 1.48–1.66 Å, 0 to 3 Zr at 1.81–2.98 Å, 0 to 3 Na at 2.13–3.04 Å, 0 to 2 Si at 1.57–1.81 Å, 0 to 1 O at 1.48–1.55 Å
d) P1, 1115.8 Å³ per formula unit, relative energy 2547.1 kJ/mol
   Na: 4 to 8 O at 2.16–3.01 Å
   Zr: 5 to 7 O at 1.86–2.73 Å
   Si: 4 O at 1.55–1.69 Å
   P: 3 to 4 O at 1.47–1.71 Å
   O: 0 to 1 P at 1.47–1.71 Å, 0 to 4 Na at 2.16–3.01 Å, 0 to 1 Si at 1.55–1.69 Å, 0 to 2 Zr at 1.86–2.73 Å, 0 to 1 O at 1.47–1.49 Å